Mixtures of solids and their lowest-energy products at 0 K (computed, from a machine-learned potential)

LaI3 + 3 Li = La + 3 LiI   -34 ± 3 kcal/mol
TlI3 + NdI3: no products of lower energy found
MgCl2 + SbCl3: no products of lower energy found
YbF3 + Ag: no products of lower energy found

* * *

Cu2La2I polymorphs (±0.8 kcal/mol)

a) P-6m2, 133.7 Å³ per formula unit, relative energy 0.0 kcal/mol; a = 4.241 Å, c = 8.584 Å
   La (0.000, 0.000, 0.217): 6 Cu at 3.08 Å, 3 I at 3.45 Å
   Cu (0.333, 0.667, 0.000): 3 Cu at 2.45 Å, 6 La at 3.08 Å
   Cu (0.667, 0.333, 0.000): 3 Cu at 2.45 Å, 6 La at 3.08 Å
   I (0.667, 0.333, 0.500): 6 La at 3.45 Å

b) P6_3/mmc, 133.7 Å³ per formula unit, relative energy 0.1 kcal/mol; a = 4.239 Å, c = 17.183 Å
   La (0.000, 0.000, 0.609): 6 Cu at 3.07 Å, 3 I at 3.45 Å
   Cu (0.667, 0.333, 0.000): 3 Cu at 2.45 Å, 6 La at 3.07 Å
   I (0.667, 0.333, 0.750): 6 La at 3.45 Å

* * *

Relaxed crystal structure (±3 kJ/mol per atom)

### MgLaI5
Space group Pnma (No. 62), 28 atoms in the conventional cell
Cell: a = 17.181 Å, b = 4.287 Å, c = 14.321 Å
La ×4; neighbours 8 I at 3.13–3.48 Å
Mg ×4; neighbours 6 I at 2.90–2.92 Å
I ×4; neighbours 2 Mg at 2.91 Å, 1 La at 3.41 Å
I ×4; neighbours 1 Mg at 2.90 Å, 2 La at 3.32 Å
I ×4; neighbours 2 La at 3.13 Å
I ×4; neighbours 2 Mg at 2.90 Å, 1 La at 3.48 Å
I ×4; neighbours 1 Mg at 2.92 Å, 2 La at 3.29 Å
Volume 263.7 Å³ per formula unit, formation energy -1023 kJ/mol

* * *

Median bond lengths in relaxed crystals

| bond | neighbours | average length, median (Å) | average length, middle 80% (Å) | crystals | example |
| --- | --- | --- | --- | --- | --- |
| La–I | 6 | 3.20 | 3.14–3.30 | 7 | CoLa7I12 |
| Ce–I | 6 | 3.08 | 3.07–3.08 | 14 | Cs2NaCeI6 |
| Pr–I | 6 | 3.06 | 3.06–3.15 | 20 | Rb2CuPrI6 |
| Nd–I | 6 | 3.05 | 3.04–3.05 | 13 | Rb2CuNdI6 |
| Sm–I | 6 | 3.23 | 3.08–3.33 | 4 | SmI |
| Tb–I | 6 | 3.05 | 3.04–3.06 | 8 | NiTb7I12 |
| Dy–I | 6 | 3.15 | 3.04–3.16 | 7 | Rb5Dy3I12 |
| Er–I | 6 | 3.00 | 2.99–3.02 | 6 | Er7FeI12 |
| Tm–I | 6 | 3.11 | 3.00–3.13 | 10 | KTmI3 |

* * *

Mixtures of solids and their lowest-energy products at 0 K

LaI3 + Lu: no products of lower energy found
3 TiBr4 + 4 Tb ⟶ 3 Ti + 4 TbBr3   -1309 ± 40 kJ/mol
Li2S + WS2: no products of lower energy found
CsF + WF6 ⟶ CsWF7   -118 ± 6 kJ/mol

* * *

La–I compounds (±0.7 kcal/mol per atom of the compound)

compound: LaI, LaI2, La2I5, LaI3
I per La: 1.00, 2.00, 2.50, 3.00
formation energy per La (kcal/mol): -58, -112, -135, -161
formation energy per I (kcal/mol): -58, -56, -54, -54

4 LaI2 + I2 → 2 La2I5: -93 ± 6 kcal/mol, or -46 per I

* * *

Mixtures of solids and their lowest-energy products at 0 K

3 LaI3 + Ce -> CeI3 + 3 LaI2   -0.46 ± 0.3 eV
InI3 + Ag -> AgI + InI2   -0.10 ± 0.1 eV
3 CeF4 + In -> 3 CeF3 + InF3   -4.94 ± 0.3 eV
TmI3 + 3 Na -> Tm + 3 NaI   -3.09 ± 0.14 eV
Sb2Te3 + 3 Mg -> 2 Sb + 3 MgTe   -5.87 ± 0.3 eV
Sb2S3 + 6 Na -> 2 Sb + 3 Na2S   -10.03 ± 0.4 eV
3 OsSe2 + 4 Ga -> 3 Os + 2 Ga2Se3   -4.73 ± 0.5 eV
Sc2Se3 + Zn: no products of lower energy found
TbI3 + AlI3: no products of lower energy found
H2O + 2 Na -> NaH + NaHO   -1.76 ± 0.3 eV

* * *

Median bond lengths in relaxed crystals

bond,neighbours,"average length, median (Å)","average length, middle 80% (Å)",crystals,example
La–I,4,3.35,3.32–3.41,14,La12Au3I13
La–I,5,3.31,3.25–3.35,20,K4La6OsI14
La–I,6,3.20,3.14–3.30,7,Ca3La32Os5I60
La–I,7,3.24,3.21–3.28,15,Ba3La2I12
La–I,8,3.32,3.29–3.34,22,BaLaI5

* * *

| bond | neighbours | average length, median (Å) | average length, middle 80% (Å) | crystals | example |
| --- | --- | --- | --- | --- | --- |
| La–I | 4 | 3.35 | 3.32–3.41 | 14 | La12Au3I13 |
| Ce–I | 4 | 3.31 | 3.31–3.41 | 4 | Ce3I |
| Pr–I | 4 | 3.29 | 3.26–3.34 | 12 | Cs2Pr10Os2I17 |

* * *

LiI polymorphs (±1.3 kJ/mol)

a) P6_3mc, 63.3 Å³ per formula unit, relative energy 0.0 kJ/mol; a = 4.492 Å, c = 7.242 Å
   Li (0.333, 0.667, 0.998): 4 I at 2.74 Å
   I (0.333, 0.667, 0.377): 4 Li at 2.74 Å
b) Fm-3m, 51.9 Å³ per formula unit, relative energy 0.8 kJ/mol; a = 5.922 Å
   Li (0.000, 0.500, 0.500): 6 I at 2.96 Å
   I (0.500, 0.000, 0.000): 6 Li at 2.96 Å
c) P6_3/mmc, 51.7 Å³ per formula unit, relative energy 1.5 kJ/mol; a = 4.163 Å, c = 6.892 Å
   Li (0.000, 0.000, 0.000): 6 I at 2.96 Å
   I (0.333, 0.667, 0.250): 6 Li at 2.96 Å